Mixtures of solids and their lowest-energy products at 0 K (computed, machine-learned potential)

5 Ir2S3 + 10 Bi = Bi2S3 + 2 IrS2 + 8 BiIrS
Formation energies (eV): Ir2S3 -2.2616; Bi 0.0000; Bi2S3 -1.4907; IrS2 -1.3781; BiIrS -0.9224.
ΔE = 1×(-1.4907) + 2×(-1.3781) + 8×(-0.9224) − 5×(-2.2616) − 10×(0.0000) ≈ -0.32 ± 1.2 eV

PuF4 + AuF3: no products of lower energy found

K2O + Er2O3 = 2 KErO2
Formation energies (eV): K2O -3.628; Er2O3 -19.686; KErO2 -12.380.
ΔE = 2×(-12.380) − 1×(-3.628) − 1×(-19.686) ≈ -1.45 ± 0.13 eV

TbCl3 + Tl: no products of lower energy found

---

USe3 + SnSe2: no products of lower energy found
TbBr3 + RhBr3: no products of lower energy found
4 As2O3 + 24 Na = 5 Na3As + 3 Na3AsO4   -30.48 ± 0.8 eV
Y2Te3 + 3 Zr = 2 YTe + Zr3Te   -0.23 ± 0.3 eV

---

HfF4 + Sn: no products of lower energy found
RuS2 + 3 Ni = Ru + Ni3S2   -20 ± 20 kJ/mol
RuF3 + 3 RbF = Rb3RuF6   -128 ± 7 kJ/mol
Rh2S3 + EuS: no products of lower energy found
Fe2O3 + Tc2O7: no products of lower energy found
SnF2 + PF5: no products of lower energy found

---

3 Ag2Se + 2 Pr -> 6 Ag + Pr2Se3   -944 ± 40 kJ/mol
CrO3 + 2 Sm -> Cr + Sm2O3   -1231 ± 11 kJ/mol
TlBr + Bi: no products of lower energy found
Mn3N2 + Ca3N2 -> Mn2N + Ca3MnN3   -103 ± 30 kJ/mol
11 B2O3 + 22 Sc -> 3 B6O + 2 ScB2 + 10 Sc2O3   -7077 ± 80 kJ/mol
Pr2O3 + 2 Ho -> 2 Pr + Ho2O3   -90 ± 13 kJ/mol